Crystal structure (computed, ±3 kJ/mol per atom)

Na3Zn2Ti2P3S3O24
Space group P1 (No. 1), 111 atoms in the conventional cell
Cell: a = 8.569 Å, b = 8.587 Å, c = 21.640 Å, α = 89.85 °, β = 89.98 °, γ = 60.08 °
Na: neighbours 6 to 9 O at 2.26–3.04 Å
Ti: neighbours 6 O at 1.82–2.13 Å
Zn: neighbours 5 to 6 O at 1.94–2.34 Å
P: neighbours 4 O at 1.48–1.56 Å
S: neighbours 4 O at 1.44–1.50 Å
O: neighbours 0 to 1 P at 1.48–1.56 Å, 0 to 1 Zn at 1.94–2.34 Å, 0 to 2 Na at 2.26–3.04 Å, 0 to 1 Ti at 1.82–2.13 Å, 0 to 1 S at 1.44–1.50 Å
Volume 460.0 Å³ per formula unit, formation energy -8220 kJ/mol